# Crystal structures (computed, ±0.05 eV/atom)

Ce3Ag4Ge4
Space group Immm (No. 71), 22 atoms in the conventional cell
Cell: a = 4.438 Å, b = 7.121 Å, c = 14.692 Å
Ce ×4 at 0.0000 0.5000 0.6295
Ce ×2 at 0.0000 0.0000 0.5000
Ag ×8 at 0.0000 0.3061 0.8323
Ge ×4 at 0.0000 0.1805 0.0000
Ge ×4 at 0.5000 0.5000 0.7834
Volume 232.2 Å³ per formula unit, formation energy -0.613 eV/atom

MoW2Te2Se2S2
Space group P3m1 (No. 156), 9 atoms in the conventional cell
Cell: a = 3.303 Å, c = 28.526 Å
Te ×1 at 0.0000 0.0000 0.0529
Te ×1 at 0.0000 0.0000 0.1849
Mo ×1 at 0.6667 0.3333 0.1188
W ×1 at 0.6667 0.3333 0.5709
W ×1 at 0.0000 0.0000 0.3512
Se ×1 at 0.0000 0.0000 0.5126
Se ×1 at 0.0000 0.0000 0.6291
S ×1 at 0.6667 0.3333 0.4045
S ×1 at 0.6667 0.3333 0.2979
Volume 269.5 Å³ per formula unit, formation energy -0.538 eV/atom

Sr3NbO6
Space group P1 (No. 1), 10 atoms in the conventional cell
Cell: a = 5.829 Å, b = 5.875 Å, c = 6.055 Å, α = 90.88 °, β = 118.51 °, γ = 118.58 °
Sr ×1 at 0.5566 0.3057 0.7867
Sr ×1 at 0.4837 0.7577 0.2174
Sr ×1 at 0.9926 0.5023 0.4968
Nb ×1 at 0.0311 0.0248 0.0314
O ×1 at 0.0193 0.7181 0.1717
O ×1 at 0.0266 0.3043 0.8582
O ×1 at 0.4521 0.1593 0.1298
O ×1 at 0.5520 0.8006 0.8148
O ×1 at 0.0784 0.1915 0.3324
O ×1 at 0.8076 0.7357 0.6607
Volume 151.8 Å³ per formula unit, formation energy -2.938 eV/atom

BaMgCuYTiO5
Space group Pm (No. 6), 10 atoms in the conventional cell
Cell: a = 4.088 Å, b = 3.830 Å, c = 9.574 Å, β = 95.42 °
Ba ×1 at 0.2716 0.0000 0.0818
Y ×1 at 0.5704 0.0000 0.4771
Mg ×1 at 0.7141 0.5000 0.8518
Ti ×1 at 0.1502 0.5000 0.6356
Cu ×1 at 0.8514 0.5000 0.2686
O ×1 at 0.1139 0.0000 0.5983
O ×1 at 0.6678 0.5000 0.6415
O ×1 at 0.7572 0.0000 0.2670
O ×1 at 0.2701 0.5000 0.4246
O ×1 at 0.2128 0.5000 0.8332
Volume 149.2 Å³ per formula unit, formation energy -2.534 eV/atom

U5P4S
Space group R-3m (No. 166), 30 atoms in the conventional cell
Cell: a = 3.951 Å, c = 48.139 Å
U ×6 at 0.6667 0.3333 0.7337
U ×3 at 0.3333 0.6667 0.6667
U ×6 at 0.0000 0.0000 0.8002
P ×6 at 0.0000 0.0000 0.8993
P ×6 at 0.3333 0.6667 0.9663
S ×3 at 0.6667 0.3333 0.8333
Volume 216.9 Å³ per formula unit, formation energy -1.441 eV/atom

NaBaPrSbO6
Space group Pnnn (No. 48), 40 atoms in the conventional cell, origin choice 2
Cell: a = 8.287 Å, b = 8.301 Å, c = 8.303 Å
Ba ×2 at 0.7500 0.7500 0.7500
Ba ×2 at 0.7500 0.2500 0.2500
Na ×2 at 0.2500 0.2500 0.7500
Na ×2 at 0.2500 0.7500 0.2500
Pr ×4 at 0.0000 0.0000 0.0000
Sb ×4 at 0.5000 0.5000 0.5000
O ×8 at 0.7367 0.4718 0.5270
O ×8 at 0.4751 0.5066 0.7372
O ×8 at 0.5268 0.7372 0.5034
Volume 142.8 Å³ per formula unit, formation energy -2.570 eV/atom